# Crystal structures (calculated, machine-learned potential, ±3 kJ/mol per atom)

### Li9Co5Mn2O16
Space group Cm (No. 8), 64 atoms in the conventional cell
Cell: a = 18.842 Å, b = 2.816 Å, c = 9.746 Å, β = 94.45 °
Li ×2 at 0.6422 0.0000 0.9353
Li ×2 at 0.8623 0.0000 0.8243
Li ×2 at 0.6270 0.5000 0.6915
Li ×2 at 0.8737 0.5000 0.5595
Li ×2 at 0.6253 0.0000 0.4353
Li ×2 at 0.8713 0.0000 0.3084
Li ×2 at 0.6328 0.5000 0.1906
Li ×2 at 0.8634 0.5000 0.0589
Li ×2 at 0.7531 0.5000 0.8857
Mn ×2 at 0.5005 0.5000 0.9990
Mn ×2 at 0.7479 0.0000 0.6314
Co ×2 at 0.9992 0.5000 0.7473
Co ×2 at 0.9995 0.0000 0.4985
Co ×2 at 0.7502 0.5000 0.3746
Co ×2 at 0.5010 0.0000 0.2503
Co ×2 at 0.7505 0.0000 0.1224
O ×2 at 0.5551 0.0000 0.0885
O ×2 at 0.8105 0.0000 0.9789
O ×2 at 0.5535 0.5000 0.8414
O ×2 at 0.8063 0.5000 0.7058
O ×2 at 0.5525 0.0000 0.5904
O ×2 at 0.8050 0.0000 0.4657
O ×2 at 0.5546 0.5000 0.3407
O ×2 at 0.8047 0.5000 0.2204
O ×2 at 0.6894 0.0000 0.7646
O ×2 at 0.9459 0.0000 0.6570
O ×2 at 0.6944 0.5000 0.5319
O ×2 at 0.9463 0.5000 0.4053
O ×2 at 0.6951 0.0000 0.2872
O ×2 at 0.9476 0.0000 0.1575
O ×2 at 0.6930 0.5000 0.0421
O ×2 at 0.9457 0.5000 0.9098
Volume 257.7 Å³ per formula unit, formation energy -5806 kJ/mol

---

### Li5Co2MnO8
Space group P-1 (No. 2), 16 atoms in the conventional cell
Cell: a = 4.933 Å, b = 5.604 Å, c = 5.610 Å, α = 60.05 °, β = 73.04 °, γ = 89.56 °
Li ×2 at 0.4951 0.7648 0.5039
Li ×2 at 0.4958 0.7513 0.9927
Li ×1 at 0.0000 0.0000 0.5000
Mn ×1 at 0.0000 0.0000 0.0000
Co ×1 at 0.0000 0.5000 0.5000
Co ×1 at 0.0000 0.5000 0.0000
O ×2 at 0.7802 0.6101 0.7463
O ×2 at 0.7791 0.6311 0.2414
O ×2 at 0.7715 0.1332 0.2287
O ×2 at 0.7758 0.1386 0.7495
Volume 126.7 Å³ per formula unit, formation energy -2920 kJ/mol